Relaxed crystal structure (computed, from a machine-learned potential, ±0.03 eV/atom)

### Cs4Au6S5
Space group P31m (No. 157), 15 atoms in the conventional cell
Cell: a = 10.159 Å, c = 5.246 Å
Cs ×1 at 0.0000 0.0000 0.1596; neighbours 6 S at 3.55–3.74 Å
Cs ×3 at 0.0000 0.6006 0.4501; neighbours 5 S at 3.46–3.78 Å
Au ×6 at 0.7165 0.5461 0.9246; neighbours 2 S at 2.30 Å
S ×2 at 0.3333 0.6667 0.1593; neighbours 3 Au at 2.31 Å, 3 Cs at 3.46 Å
S ×3 at 0.7513 0.7513 0.6853; neighbours 2 Au at 2.30 Å, 5 Cs at 3.55–3.78 Å
Volume 468.9 Å³ per formula unit, formation energy -0.673 eV/atom

Relaxed crystal structures (±0.05 eV/atom)

### CsAuSe3
Space group C2/c (No. 15), 20 atoms in the conventional cell
Cell: a = 6.493 Å, b = 13.495 Å, c = 7.546 Å, β = 111.52 °
Cs ×4; neighbours 13 Se at 3.51–4.68 Å
Au ×4; neighbours 4 Se at 2.40–3.15 Å
Se ×8; neighbours 1 Se at 2.38 Å, 2 Au at 2.40–3.15 Å, 4 Cs at 3.51–4.47 Å
Se ×4; neighbours 2 Se at 2.38 Å, 5 Cs at 3.83–4.68 Å
Volume 153.8 Å³ per formula unit, formation energy -0.527 eV/atom

### CsAuUSe3
Space group Cmcm (No. 63), 24 atoms in the conventional cell
Cell: a = 4.159 Å, b = 15.772 Å, c = 10.667 Å
Cs ×4; neighbours 8 Se at 3.57–3.69 Å
U ×4; neighbours 6 Se at 2.85–2.87 Å
Au ×4; neighbours 4 Se at 2.56–2.66 Å
Se ×4; neighbours 2 Au at 2.66 Å, 2 U at 2.85 Å, 2 Cs at 3.57 Å
Se ×8; neighbours 1 Au at 2.56 Å, 2 U at 2.87 Å, 3 Cs at 3.67–3.69 Å
Volume 174.9 Å³ per formula unit, formation energy -1.268 eV/atom

### Cs4Au7Sn2
Space group R-3m (No. 166), 39 atoms in the conventional cell
Cell: a = 6.820 Å, c = 29.210 Å
Cs ×6; neighbours 9 Au at 3.61–3.98 Å, 4 Cs at 3.73–4.12 Å, 6 Sn at 4.03–4.44 Å
Cs ×6; neighbours 12 Au at 3.63–3.97 Å, 4 Cs at 3.73–4.08 Å, 1 Sn at 3.95 Å
Sn ×6; neighbours 3 Au at 2.61 Å, 1 Sn at 2.90 Å, 7 Cs at 3.95–4.44 Å
Au ×18; neighbours 1 Sn at 2.61 Å, 3 Au at 2.76–2.77 Å, 6 Cs at 3.61–3.98 Å
Au ×3; neighbours 6 Au at 2.76 Å, 6 Cs at 3.97 Å
Volume 392.2 Å³ per formula unit, formation energy -0.289 eV/atom
Same arrangement of atoms: Rb4Au7Sn2

### CsAuTe
Space group Pmma (No. 51), 6 atoms in the conventional cell
Cell: a = 6.002 Å, b = 5.266 Å, c = 7.226 Å
Cs ×2; neighbours 4 Au at 3.70 Å, 6 Te at 3.98 Å, 8 Cs at 4.24–6.00 Å
Te ×2; neighbours 2 Au at 2.60 Å, 6 Cs at 3.98 Å
Au ×2; neighbours 2 Te at 2.60 Å, 2 Au at 3.00 Å, 4 Cs at 3.70 Å
Volume 114.2 Å³ per formula unit, formation energy -0.739 eV/atom

### CuAu3
Space group Pm-3m (No. 221), 4 atoms in the conventional cell
Cell: a = 3.961 Å
Cu ×1; neighbours 12 Au at 2.80 Å
Au ×3; neighbours 4 Cu at 2.80 Å, 8 Au at 2.80 Å
Volume 62.1 Å³ per formula unit, formation energy -0.053 eV/atom
Same arrangement of atoms: Ba3Th, Mg3Mo, Mg3Bi, Pt3As

### CuAu4
Space group R-3m (No. 166), 15 atoms in the conventional cell
Cell: a = 2.841 Å, c = 33.996 Å
Cu ×3; neighbours 6 Au at 2.65 Å, 6 Cu at 2.84 Å
Au ×6; neighbours 3 Cu at 2.65 Å, 9 Au at 2.84–2.90 Å
Au ×6; neighbours 12 Au at 2.84–2.90 Å
Volume 79.2 Å³ per formula unit, formation energy -0.015 eV/atom
Same arrangement of atoms: CrPt4, RuNi4, Tl4Sn, MnAu4

### CuAu
Space group R-3m (No. 166), 6 atoms in the conventional cell
Cell: a = 2.803 Å, c = 12.767 Å
Cu ×3; neighbours 6 Au at 2.67 Å, 6 Cu at 2.80 Å
Au ×3; neighbours 6 Cu at 2.67 Å, 6 Au at 2.80 Å
Volume 29.0 Å³ per formula unit, formation energy -0.024 eV/atom
Same arrangement of atoms: CoRh, NbPd, InPb, TbTh

### Cu3Au
Space group Pm-3m (No. 221), 4 atoms in the conventional cell
Cell: a = 3.727 Å
Cu ×3; neighbours 8 Cu at 2.64 Å, 4 Au at 2.64 Å
Au ×1; neighbours 12 Cu at 2.64 Å
Volume 51.8 Å³ per formula unit, formation energy -0.077 eV/atom
Same arrangement of atoms: CaTb3, TmPb3, CaPb3, Rb3Gd